Crystal structure (calculated, ±3 kJ/mol per atom)

Na10Zn4In4Si3S9O48
Space group P1 (No. 1), 234 atoms in the conventional cell
Cell: a = 8.725 Å, b = 15.571 Å, c = 22.430 Å, α = 94.66 °, β = 90.37 °, γ = 90.25 °
Na: neighbours 5 to 9 O at 2.20–3.04 Å
Zn: neighbours 4 to 5 O at 1.85–2.32 Å
In: neighbours 5 to 6 O at 1.97–2.37 Å
Si: neighbours 4 O at 1.59–1.66 Å
S: neighbours 4 O at 1.43–1.51 Å
O: neighbours 0 to 1 S at 1.43–1.51 Å, 0 to 1 Zn at 1.85–2.32 Å, 0 to 3 Na at 2.20–3.04 Å, 0 to 1 Si at 1.59–1.66 Å, 0 to 1 In at 1.97–2.37 Å
Volume 1012.3 Å³ per formula unit, formation energy -15047 kJ/mol